# Relaxed crystal structures (calculated, machine-learned potential, ±0.05 eV per atom)

### RbPrHP3O10
Space group P-1 (No. 2), 32 atoms in the conventional cell
Cell: a = 7.035 Å, b = 7.727 Å, c = 8.644 Å, α = 73.74 °, β = 74.28 °, γ = 82.88 °
Rb ×2 at 0.2956 0.2938 0.9720; neighbours 10 O at 2.81–3.38 Å
Pr ×2 at 0.7276 0.6325 0.5099; neighbours 8 O at 2.39–2.61 Å
P ×2 at 0.8224 0.3043 0.3448; neighbours 4 O at 1.49–1.62 Å
P ×2 at 0.8311 0.2292 0.8142; neighbours 4 O at 1.49–1.61 Å
P ×2 at 0.3542 0.9598 0.3593; neighbours 4 O at 1.48–1.59 Å
H ×2 at 0.1899 0.8089 0.9227; neighbours 1 O at 1.00 Å
O ×2 at 0.7585 0.1384 0.0039; neighbours 1 H at 1.00 Å, 1 P at 1.56 Å, 2 Rb at 3.35–3.38 Å
O ×2 at 0.9586 0.3647 0.4277; neighbours 1 P at 1.52 Å, 2 Pr at 2.41–2.61 Å
O ×2 at 0.4607 0.1553 0.6670; neighbours 1 P at 1.48 Å, 1 Pr at 2.44 Å, 1 Rb at 3.01 Å
O ×2 at 0.3680 0.5759 0.6274; neighbours 1 P at 1.53 Å, 2 Pr at 2.49 Å, 1 Rb at 3.12 Å
O ×2 at 0.6322 0.8410 0.6793; neighbours 1 P at 1.49 Å, 1 Pr at 2.39 Å, 1 Rb at 3.06 Å
O ×2 at 0.7694 0.1005 0.4526; neighbours 2 P at 1.59–1.62 Å
O ×2 at 0.2137 0.9315 0.2537; neighbours 2 P at 1.59–1.61 Å, 1 Rb at 3.15 Å
O ×2 at 0.0944 0.7048 0.8304; neighbours 1 P at 1.49 Å, 2 Rb at 2.81–3.35 Å
O ×2 at 0.9512 0.7484 0.2399; neighbours 1 P at 1.49 Å, 1 Pr at 2.43 Å, 1 Rb at 2.94 Å
O ×2 at 0.2988 0.6069 0.2370; neighbours 1 P at 1.50 Å, 1 Pr at 2.42 Å, 1 Rb at 3.00 Å
Volume 216.8 Å³ per formula unit, formation energy -43.50 eV per formula unit

---

### Pr2WH5P3O9
Space group P2_1/c (No. 14), 80 atoms in the conventional cell
Cell: a = 9.180 Å, b = 8.026 Å, c = 13.555 Å, β = 114.06 °
Pr ×4 at 0.6004 0.7910 0.4678; neighbours 8 O at 2.32–2.67 Å
Pr ×4 at 0.8191 0.9231 0.2623; neighbours 2 H at 2.22–2.39 Å, 7 O at 2.24–2.71 Å
P ×4 at 0.9706 0.7799 0.0743; neighbours 3 O at 1.53–1.62 Å, 1 W at 2.41 Å
P ×4 at 0.5523 0.3762 0.3225; neighbours 1 H at 1.38 Å, 3 O at 1.52–1.55 Å
P ×4 at 0.7618 0.2659 0.0760; neighbours 1 H at 1.37 Å, 3 O at 1.53 Å
H ×4 at 0.7746 0.6523 0.2657; neighbours 1 W at 1.75 Å, 1 Pr at 2.22 Å
H ×4 at 0.9649 0.0116 0.7869; neighbours 1 W at 1.69 Å, 1 Pr at 2.39 Å
H ×4 at 0.6450 0.2424 0.3186; neighbours 1 P at 1.38 Å
H ×4 at 0.7509 0.2035 0.9794; neighbours 1 P at 1.37 Å
H ×4 at 0.8078 0.4010 0.2916; neighbours 1 W at 1.68 Å
W ×4 at 0.9022 0.5490 0.3829; neighbours 3 H at 1.68–1.75 Å, 3 O at 2.13–2.31 Å, 1 P at 2.41 Å
O ×4 at 0.0574 0.7569 0.3572; neighbours 1 P at 1.53 Å, 1 W at 2.31 Å, 1 Pr at 2.43 Å
O ×4 at 0.6652 0.5205 0.3826; neighbours 1 P at 1.55 Å, 1 W at 2.19 Å, 1 Pr at 2.64 Å
O ×4 at 0.0816 0.6302 0.1180; neighbours 1 P at 1.53 Å, 1 Pr at 2.24 Å
O ×4 at 0.8584 0.7732 0.4510; neighbours 1 P at 1.62 Å, 1 W at 2.13 Å, 2 Pr at 2.47–2.71 Å
O ×4 at 0.6722 0.1535 0.1242; neighbours 1 P at 1.53 Å, 2 Pr at 2.55–2.59 Å
O ×4 at 0.6731 0.4330 0.0508; neighbours 1 P at 1.53 Å, 2 Pr at 2.45–2.67 Å
O ×4 at 0.5492 0.8269 0.1171; neighbours 1 P at 1.52 Å, 2 Pr at 2.45–2.58 Å
O ×4 at 0.5610 0.9203 0.2938; neighbours 1 P at 1.53 Å, 2 Pr at 2.46–2.57 Å
O ×4 at 0.8337 0.7737 0.1164; neighbours 1 P at 1.58 Å, 2 Pr at 2.32–2.36 Å
Volume 228.0 Å³ per formula unit, formation energy -39.25 eV per formula unit


# Relaxed crystal structures (±5 kJ/mol per atom)

### RbH2PO4
Space group P2_1 (No. 4), 16 atoms in the conventional cell
Cell: a = 4.869 Å, b = 5.990 Å, c = 7.437 Å, β = 106.65 °
Rb ×2 at 0.2757 0.7560 0.2469; neighbours 12 O at 2.89–3.54 Å
P ×2 at 0.7800 0.2404 0.2474; neighbours 4 O at 1.50–1.58 Å
H ×2 at 0.3144 0.2490 0.1192; neighbours 1 O at 1.00 Å
H ×2 at 0.0339 0.9955 0.5380; neighbours 1 O at 1.01 Å
O ×2 at 0.4952 0.2609 0.0827; neighbours 1 H at 1.00 Å, 1 P at 1.57 Å, 3 Rb at 2.97–3.54 Å
O ×2 at 0.0195 0.2245 0.1591; neighbours 1 P at 1.50 Å, 3 Rb at 2.96–3.41 Å
O ×2 at 0.7617 0.0523 0.3781; neighbours 1 P at 1.51 Å, 3 Rb at 2.89–3.43 Å
O ×2 at 0.2105 0.9713 0.6470; neighbours 1 H at 1.01 Å, 1 P at 1.58 Å, 3 Rb at 2.94–3.34 Å
Volume 103.9 Å³ per formula unit, formation energy -1584 kJ/mol

### RbH2PO4
Space group P2_1 (No. 4), 32 atoms in the conventional cell
Cell: a = 7.631 Å, b = 6.135 Å, c = 9.517 Å, β = 108.85 °
Rb ×2 at 0.7374 0.7678 0.9692; neighbours 10 O at 2.94–3.70 Å
Rb ×2 at 0.2702 0.2393 0.5402; neighbours 9 O at 2.89–3.59 Å
P ×2 at 0.7592 0.2368 0.7350; neighbours 4 O at 1.50–1.59 Å
P ×2 at 0.2490 0.7488 0.7703; neighbours 4 O at 1.50–1.59 Å
H ×2 at 0.6322 0.2777 0.9114; neighbours 1 O at 1.00 Å
H ×2 at 0.3657 0.7310 0.5860; neighbours 1 O at 1.00 Å
H ×2 at 0.0215 0.9803 0.7396; neighbours 1 O at 1.01 Å
H ×2 at 0.9661 0.4910 0.7477; neighbours 1 O at 1.01 Å
O ×2 at 0.5963 0.2543 0.8013; neighbours 1 H at 1.00 Å, 1 P at 1.57 Å, 3 Rb at 2.89–3.54 Å
O ×2 at 0.4023 0.7718 0.6935; neighbours 1 H at 1.00 Å, 1 P at 1.57 Å, 3 Rb at 3.01–3.59 Å
O ×2 at 0.6731 0.1643 0.5772; neighbours 1 P at 1.50 Å, 2 Rb at 2.92–3.02 Å
O ×2 at 0.3341 0.8327 0.9253; neighbours 1 P at 1.50 Å, 3 Rb at 2.96–3.70 Å
O ×2 at 0.9121 0.0936 0.8299; neighbours 1 P at 1.51 Å, 2 Rb at 2.94 Å
O ×2 at 0.0916 0.9101 0.6777; neighbours 1 H at 1.01 Å, 1 P at 1.59 Å, 2 Rb at 2.97–3.05 Å
O ×2 at 0.8323 0.4801 0.7422; neighbours 1 H at 1.01 Å, 1 P at 1.59 Å, 2 Rb at 3.00–3.05 Å
O ×2 at 0.1728 0.5203 0.7541; neighbours 1 P at 1.51 Å, 2 Rb at 2.94 Å
Volume 105.4 Å³ per formula unit, formation energy -1586 kJ/mol

### Rb2H5PO6
Space group P2_1/c (No. 14), 56 atoms in the conventional cell
Cell: a = 7.346 Å, b = 13.589 Å, c = 7.739 Å, β = 118.34 °
Rb ×4 at 0.7512 0.7654 0.2629; neighbours 9 O at 2.81–3.48 Å
Rb ×4 at 0.2657 0.5818 0.2381; neighbours 12 O at 2.93–3.54 Å
P ×4 at 0.2722 0.6461 0.7626; neighbours 4 O at 1.52–1.61 Å
H ×4 at 0.8669 0.9176 0.0704; neighbours 1 O at 0.98 Å
H ×4 at 0.2452 0.7320 0.5087; neighbours 1 O at 1.01 Å
H ×4 at 0.6640 0.5854 0.9653; neighbours 1 O at 0.98 Å
H ×4 at 0.6884 0.9739 0.8926; neighbours 1 O at 0.98 Å
H ×4 at 0.8360 0.5270 0.1354; neighbours 1 O at 0.98 Å
O ×4 at 0.1514 0.7029 0.5568; neighbours 1 H at 1.01 Å, 1 P at 1.61 Å, 3 Rb at 2.86–3.39 Å
O ×4 at 0.4282 0.5775 0.7483; neighbours 1 P at 1.52 Å, 3 Rb at 3.09–3.54 Å
O ×4 at 0.3809 0.7236 0.9215; neighbours 1 P at 1.53 Å, 4 Rb at 2.81–3.52 Å
O ×4 at 0.1021 0.5932 0.7849; neighbours 1 P at 1.52 Å, 3 Rb at 3.13–3.54 Å
O ×4 at 0.8094 0.5902 0.0662; neighbours 2 H at 0.98 Å, 4 Rb at 2.93–3.17 Å
O ×4 at 0.7192 0.9153 0.9760; neighbours 2 H at 0.98 Å, 4 Rb at 2.94–3.13 Å
Volume 170.0 Å³ per formula unit, formation energy -2439 kJ/mol